# Crystal structure (computed, from a machine-learned potential, ±0.03 eV/atom)

Cu15Nb2V3S20
Space group P-42m (No. 111), 40 atoms in the conventional cell
Cell: a = 5.410 Å, c = 27.021 Å
Nb ×2 at 0.5000 0.5000 0.8984; neighbours 4 S at 2.31 Å, 6 Cu at 2.71–2.74 Å
V ×2 at 0.5000 0.5000 0.3020; neighbours 4 S at 2.21 Å, 2 Cu at 2.67 Å
V ×1 at 0.5000 0.5000 0.5000; neighbours 4 S at 2.21 Å, 2 Cu at 2.68 Å
Cu ×1 at 0.5000 0.5000 0.0000; neighbours 4 S at 2.34 Å, 2 Nb at 2.74 Å
Cu ×2 at 0.5000 0.5000 0.2031; neighbours 4 S at 2.29–2.35 Å, 1 V at 2.67 Å, 1 Nb at 2.74 Å
Cu ×2 at 0.5000 0.5000 0.4010; neighbours 4 S at 2.29 Å, 2 V at 2.67 Å
Cu ×4 at 0.5000 0.0000 0.8985; neighbours 4 S at 2.34 Å, 2 Nb at 2.71 Å
Cu ×4 at 0.5000 0.0000 0.3019; neighbours 4 S at 2.30 Å
Cu ×2 at 0.5000 0.0000 0.5000; neighbours 4 S at 2.30 Å
S ×4 at 0.2544 0.2544 0.9482; neighbours 1 Nb at 2.31 Å, 3 Cu at 2.34 Å
S ×4 at 0.2540 0.2540 0.1512; neighbours 1 Nb at 2.31 Å, 3 Cu at 2.34 Å
S ×4 at 0.2632 0.2632 0.3490; neighbours 1 V at 2.21 Å, 3 Cu at 2.29 Å
S ×4 at 0.2632 0.2632 0.5470; neighbours 1 V at 2.21 Å, 3 Cu at 2.29 Å
S ×4 at 0.2633 0.2633 0.7450; neighbours 1 V at 2.21 Å, 3 Cu at 2.29 Å
Volume 791.0 Å³ per formula unit, formation energy -0.675 eV/atom